Relaxed crystal structure (computed, ±0.05 eV/atom)

### Tb2FeAl3
Space group R-3m (No. 166), 18 atoms in the conventional cell
Cell: a = 5.513 Å, c = 13.139 Å
Tb ×6 at 0.3333 0.6667 0.2926; neighbours 9 Al at 3.16–3.21 Å, 3 Fe at 3.23 Å, 4 Tb at 3.31–3.36 Å
Al ×9 at 0.8333 0.1667 0.1667; neighbours 2 Fe at 2.71 Å, 4 Al at 2.76 Å, 6 Tb at 3.16–3.21 Å
Fe ×3 at 0.0000 0.0000 0.0000; neighbours 6 Al at 2.71 Å, 6 Tb at 3.23 Å
Volume 115.3 Å³ per formula unit, formation energy -0.438 eV/atom